# Relaxed crystal structures (calculated, from a machine-learned potential, ±0.05 eV per atom)

### HgSbOF8
Space group P-1 (No. 2), 22 atoms in the conventional cell
Cell: a = 6.340 Å, b = 7.000 Å, c = 8.677 Å, α = 99.19 °, β = 100.74 °, γ = 106.41 °
Hg ×2 at 0.1315 0.0948 0.4263
Sb ×2 at 0.3663 0.7063 0.7170
O ×2 at 0.0518 0.7383 0.0443
F ×2 at 0.3533 0.4453 0.6112
F ×2 at 0.3803 0.6240 0.9095
F ×2 at 0.3859 0.9704 0.8129
F ×2 at 0.3830 0.7937 0.5232
F ×2 at 0.0480 0.6315 0.6631
F ×2 at 0.6937 0.7876 0.7538
F ×2 at 0.1692 0.7171 0.1915
F ×2 at 0.1072 0.1734 0.9091
Volume 176.8 Å³ per formula unit, formation energy −17.08 eV per formula unit

### CePd2B2C
Space group I4/mmm (No. 139), 12 atoms in the conventional cell
Cell: a = 3.848 Å, c = 10.485 Å
Ce ×2 at 0.0000 0.0000 0.5000
B ×4 at 0.5000 0.5000 0.6405
Pd ×4 at 0.5000 0.0000 0.7500
C ×2 at 0.0000 0.0000 0.0000
Volume 77.6 Å³ per formula unit, formation energy −3.46 eV per formula unit
Same arrangement of atoms: CePt2B2C, ThNi2B2C, ThPd2B2C, CeIr2B2C

### Pd2N
Space group P4/mmm (No. 123), 6 atoms in the conventional cell
Cell: a = 2.610 Å, c = 15.259 Å
Pd ×2 at 0.0000 0.0000 0.5831
Pd ×2 at 0.0000 0.0000 0.2509
N ×2 at 0.5000 0.5000 0.9641
Volume 52.0 Å³ per formula unit, formation energy 1.94 eV per formula unit

### Fe5Si3O12
Space group Ia-3d (No. 230), 160 atoms in the conventional cell
Cell: a = 11.666 Å
Fe ×16 at 0.5000 0.0000 0.0000
Fe ×24 at 0.5000 0.2500 0.8750
Si ×24 at 0.8750 0.0000 0.2500
O ×96 at 0.6574 0.9650 0.4457
Volume 198.5 Å³ per formula unit, formation energy −45.33 eV per formula unit